## Crystal structures (calculated, ±0.7 kcal/mol per atom)

### KCr2FeO9
Space group P2_1/m (No. 11), 26 atoms in the conventional cell
Cell: a = 7.588 Å, b = 5.465 Å, c = 9.236 Å, β = 97.20 °
K ×2 at 0.5500 0.7500 0.7232; neighbours 10 O at 2.68–3.16 Å
Cr ×2 at 0.6871 0.7500 0.1348; neighbours 4 O at 1.60–1.69 Å
Cr ×2 at 0.1806 0.7500 0.3803; neighbours 4 O at 1.61–1.67 Å
Fe ×2 at 0.0598 0.7500 0.7329; neighbours 6 O at 1.94–2.23 Å
O ×2 at 0.7623 0.7500 0.9782; neighbours 1 Cr at 1.62 Å, 1 K at 2.68 Å
O ×2 at 0.4740 0.7500 0.1087; neighbours 1 Cr at 1.60 Å, 2 K at 3.16 Å
O ×4 at 0.7567 0.4965 0.2307; neighbours 1 Cr at 1.69 Å, 1 Fe at 1.94 Å, 1 K at 2.77 Å
O ×2 at 0.0651 0.7500 0.5200; neighbours 1 Cr at 1.65 Å, 1 Fe at 1.97 Å
O ×2 at 0.3902 0.7500 0.4356; neighbours 1 Cr at 1.61 Å, 3 K at 2.78–3.16 Å
O ×4 at 0.1312 0.4983 0.2809; neighbours 1 Cr at 1.67 Å, 1 Fe at 1.98 Å, 1 K at 2.78 Å
O ×2 at 0.0586 0.7500 0.9739; neighbours 1 Fe at 2.23 Å
Volume 190.0 Å³ per formula unit, formation energy -427 kcal/mol

### MgLaCrFeO6
Space group Pc (No. 7), 20 atoms in the conventional cell
Cell: a = 5.276 Å, b = 5.431 Å, c = 9.162 Å, β = 125.18 °
La ×2 at 0.2403 0.2837 0.2490; neighbours 12 O at 2.35–3.14 Å
Mg ×2 at 0.7787 0.8027 0.2489; neighbours 6 O at 2.14–2.29 Å
Cr ×2 at 0.4952 0.7581 0.4970; neighbours 6 O at 1.84–1.98 Å
Fe ×2 at 0.9994 0.7456 0.0014; neighbours 6 O at 1.94–2.06 Å
O ×2 at 0.3903 0.2646 0.7596; neighbours 1 Cr at 1.91 Å, 1 Fe at 2.06 Å, 1 Mg at 2.14 Å, 2 La at 2.56–3.07 Å
O ×2 at 0.1383 0.4450 0.9417; neighbours 1 Cr at 1.98 Å, 1 Fe at 1.99 Å, 1 Mg at 2.16 Å, 2 La at 2.58–2.69 Å
O ×2 at 0.7427 0.4602 0.5565; neighbours 1 Cr at 1.95 Å, 1 Fe at 2.03 Å, 1 Mg at 2.19 Å, 2 La at 2.57–2.70 Å
O ×2 at 0.6719 0.7878 0.7424; neighbours 1 Cr at 1.88 Å, 1 Fe at 1.99 Å, 1 Mg at 2.29 Å, 2 La at 2.35–2.99 Å
O ×2 at 0.8181 0.9880 0.5540; neighbours 1 Cr at 1.93 Å, 1 Fe at 1.94 Å, 1 Mg at 2.22 Å, 2 La at 2.40–3.14 Å
O ×2 at 0.2251 0.9886 0.9495; neighbours 1 Cr at 1.84 Å, 1 Fe at 2.01 Å, 1 Mg at 2.29 Å, 2 La at 2.39–3.14 Å
Volume 107.3 Å³ per formula unit, formation energy -591 kcal/mol

### La2CrFeO6
Space group P2_1/c (No. 14), 20 atoms in the conventional cell
Cell: a = 5.513 Å, b = 5.518 Å, c = 9.536 Å, β = 125.29 °
La ×4 at 0.7564 0.4684 0.2501; neighbours 12 O at 2.41–3.25 Å
Cr ×2 at 0.0000 0.5000 0.0000; neighbours 6 O at 1.97 Å
Fe ×2 at 0.5000 0.5000 0.5000; neighbours 6 O at 2.00 Å
O ×4 at 0.6796 0.0127 0.2517; neighbours 1 Cr at 1.98 Å, 1 Fe at 2.00 Å, 4 La at 2.41–3.13 Å
O ×4 at 0.2420 0.2159 0.4615; neighbours 1 Cr at 1.97 Å, 1 Fe at 2.00 Å, 4 La at 2.44–3.25 Å
O ×4 at 0.1775 0.7810 0.9614; neighbours 1 Cr at 1.98 Å, 1 Fe at 2.00 Å, 4 La at 2.44–3.25 Å
Volume 118.4 Å³ per formula unit, formation energy -693 kcal/mol